Solid-state reactions, energies at 0 K (calculated)

Na2Se + Ag2S -> Na2S + Ag2Se   -16 ± 17 kJ/mol
Y2Se3 + 2 LuI3 -> 2 YI3 + Lu2Se3   -110 ± 40 kJ/mol
2 CaCl2 + HfF4 -> 2 CaF2 + HfCl4   74 ± 8 kJ/mol


CaTe + BaO -> CaO + BaTe   -1.27 ± 0.12 eV
2 RbBr + SrS -> Rb2S + SrBr2   2.03 ± 0.14 eV
2 Ga2O3 + 3 ZrTe2 -> 2 Ga2Te3 + 3 ZrO2   -6.27 ± 0.6 eV


Rb2O + Ag2S = Rb2S + Ag2O   -0.33 ± 0.14 eV
3 CaS + Y2Te3 = 3 CaTe + Y2S3   -0.36 ± 0.3 eV
2 SrF2 + HfTe2 = 2 SrTe + HfF4   0.30 ± 0.3 eV
3 RbBr + LuI3 = 3 RbI + LuBr3   -0.47 ± 0.07 eV
3 BaF2 + 2 LuCl3 = 3 BaCl2 + 2 LuF3   -4.29 ± 0.12 eV
SrTe + CdI2 = SrI2 + CdTe   -0.77 ± 0.15 eV
3 ZnF2 + Sc2S3 = 3 ZnS + 2 ScF3   -5.44 ± 0.3 eV
3 KI + LuCl3 = 3 KCl + LuI3   0.74 ± 0.07 eV
6 LiI + Lu2Se3 = 3 Li2Se + 2 LuI3   2.88 ± 0.5 eV
2 RbCl + Cs2Se = Rb2Se + 2 CsCl   -0.04 ± 0.2 eV


4 KBr + ZrSe2 ⟶ 2 K2Se + ZrBr4
Formation energies (kJ/mol): KBr -386.9; ZrSe2 -440.3; K2Se -370.7; ZrBr4 -696.9.
ΔE = 2×(-370.7) + 1×(-696.9) − 4×(-386.9) − 1×(-440.3) ≈ 550 ± 30 kJ/mol

Li2O + MgBr2 ⟶ 2 LiBr + MgO
Formation energies (kJ/mol): Li2O -601.0; MgBr2 -512.0; LiBr -344.7; MgO -603.7.
ΔE = 2×(-344.7) + 1×(-603.7) − 1×(-601.0) − 1×(-512.0) ≈ -180 ± 10 kJ/mol

3 CaBr2 + 2 NdCl3 ⟶ 3 CaCl2 + 2 NdBr3
Formation energies (kJ/mol): CaBr2 -672; NdCl3 -1038; CaCl2 -801; NdBr3 -842.
ΔE = 3×(-801) + 2×(-842) − 3×(-672) − 2×(-1038) = 5 ± 12 kJ/mol